## Crystal structures (computed, ±5 kJ/mol per atom)

### Mo3WTe4Se2S2
Space group P3m1 (No. 156), 12 atoms in the conventional cell
Cell: a = 3.350 Å, c = 36.911 Å
Te ×1 at 0.6667 0.3333 0.3306; neighbours 3 Mo at 2.69 Å
Te ×1 at 0.0000 0.0000 0.4231; neighbours 3 Mo at 2.69 Å
Te ×1 at 0.0000 0.0000 0.5242; neighbours 3 Mo at 2.69 Å
Te ×1 at 0.6667 0.3333 0.2295; neighbours 3 Mo at 2.69 Å
Mo ×1 at 0.6667 0.3333 0.0969; neighbours 6 Se at 2.54 Å
Mo ×1 at 0.6667 0.3333 0.4737; neighbours 6 Te at 2.69 Å, 6 Mo at 3.35 Å
Mo ×1 at 0.0000 0.0000 0.2801; neighbours 6 Te at 2.69 Å, 6 Mo at 3.35 Å
W ×1 at 0.0000 0.0000 0.6522; neighbours 6 S at 2.45 Å
Se ×1 at 0.0000 0.0000 0.0525; neighbours 3 Mo at 2.54 Å
Se ×1 at 0.0000 0.0000 0.1414; neighbours 3 Mo at 2.54 Å
S ×1 at 0.6667 0.3333 0.6930; neighbours 3 W at 2.45 Å
S ×1 at 0.6667 0.3333 0.6114; neighbours 3 W at 2.45 Å
Volume 358.8 Å³ per formula unit, formation energy -584 kJ/mol

---

### CrC3N3
Space group P-31c (No. 163), 28 atoms in the conventional cell
Cell: a = 6.867 Å, c = 12.523 Å
Cr ×2 at 0.3333 0.6667 0.2500; neighbours 6 N at 2.01 Å
Cr ×2 at 0.0000 0.0000 0.5000; neighbours 6 C at 2.06 Å
C ×12 at 0.7333 0.9427 0.4033; neighbours 1 N at 1.16 Å, 1 Cr at 2.06 Å
N ×12 at 0.5817 0.8841 0.3457; neighbours 1 C at 1.16 Å, 1 Cr at 2.01 Å
Volume 127.9 Å³ per formula unit, formation energy 148 kJ/mol

---

### Eu2Re6S11
Space group R-3c (No. 167), 114 atoms in the conventional cell
Cell: a = 8.969 Å, c = 31.468 Å
Eu ×12 at 0.6667 0.3333 0.5224; neighbours 10 S at 2.95–3.47 Å
Re ×36 at 0.0284 0.8485 0.4657; neighbours 5 S at 2.37–2.47 Å, 4 Re at 2.60–2.63 Å
S ×36 at 0.0519 0.7188 0.5304; neighbours 3 Re at 2.41 Å, 2 Eu at 3.24–3.47 Å
S ×18 at 0.4163 0.0830 0.5833; neighbours 2 Re at 2.47 Å, 2 Eu at 2.95 Å
S ×12 at 0.6667 0.3333 0.4259; neighbours 3 Re at 2.37 Å, 1 Eu at 3.04 Å
Volume 365.4 Å³ per formula unit, formation energy -1769 kJ/mol
Same arrangement of atoms: Ba2Re6S11, Sr2Re6S11

---

### Cu6SnWS8
Space group P-4m2 (No. 115), 16 atoms in the conventional cell
Cell: a = 7.566 Å, c = 5.244 Å
Cu ×4 at 0.2512 0.2512 0.5000; neighbours 4 S at 2.28–2.32 Å
Cu ×2 at 0.5000 0.0000 0.0100; neighbours 4 S at 2.27–2.32 Å
Sn ×1 at 0.5000 0.5000 0.0000; neighbours 4 S at 2.40 Å
W ×1 at 0.0000 0.0000 0.0000; neighbours 4 S at 2.23 Å
S ×4 at 0.5000 0.2368 0.7429; neighbours 3 Cu at 2.27 Å, 1 Sn at 2.40 Å
S ×4 at 0.7589 0.0000 0.2461; neighbours 1 W at 2.23 Å, 3 Cu at 2.32 Å
Volume 300.2 Å³ per formula unit, formation energy -670 kJ/mol

---

### LuSi
Space group Cmcm (No. 63), 8 atoms in the conventional cell
Cell: a = 4.135 Å, b = 10.208 Å, c = 3.741 Å
Lu ×4 at 0.0000 0.1406 0.7500; neighbours 7 Si at 2.86–3.05 Å, 10 Lu at 3.43–4.13 Å
Si ×4 at 0.0000 0.4211 0.7500; neighbours 2 Si at 2.47 Å, 7 Lu at 2.86–3.05 Å
Volume 39.5 Å³ per formula unit, formation energy -164 kJ/mol

---

### Mg2As2O7
Space group C2/m (No. 12), 22 atoms in the conventional cell
Cell: a = 6.530 Å, b = 8.480 Å, c = 4.750 Å, β = 103.27 °
Mg ×4 at 0.0000 0.3107 0.5000; neighbours 6 O at 2.04–2.20 Å
As ×4 at 0.2657 0.5000 0.0978; neighbours 4 O at 1.66–1.70 Å
O ×8 at 0.2660 0.3361 0.2900; neighbours 1 As at 1.66 Å, 2 Mg at 2.04–2.20 Å
O ×2 at 0.0000 0.0000 0.0000; neighbours 2 As at 1.70 Å
O ×4 at 0.0972 0.5000 0.7750; neighbours 1 As at 1.67 Å, 2 Mg at 2.08 Å
Volume 128.0 Å³ per formula unit, formation energy -2338 kJ/mol

---

## Crystal structures (±0.07 eV/atom)

### ErB2C2
Space group P4_2/mmc (No. 131), 10 atoms in the conventional cell
Cell: a = 3.773 Å, c = 6.990 Å
Er ×2 at 0.0000 0.0000 0.7500; neighbours 8 C at 2.67 Å, 8 B at 2.70 Å, 6 Er at 3.49–3.77 Å
B ×4 at 0.2145 0.5000 0.0000; neighbours 2 C at 1.60 Å, 1 B at 1.62 Å, 4 Er at 2.70 Å
C ×4 at 0.5000 0.1877 0.0000; neighbours 1 C at 1.42 Å, 2 B at 1.60 Å, 4 Er at 2.67 Å
Volume 49.8 Å³ per formula unit, formation energy -0.370 eV/atom
Same arrangement of atoms: LuB2C2, SmB2C2, CaB2C2, TbB2C2

---

### CaSb2O4
Space group P1 (No. 1), 14 atoms in the conventional cell
Cell: a = 3.812 Å, b = 5.345 Å, c = 11.450 Å, α = 89.45 °, β = 83.54 °, γ = 76.65 °
Ca ×1 at 0.2160 0.2410 0.7456; neighbours 5 O at 2.17–3.12 Å
Ca ×1 at 0.4293 0.7539 0.2734; neighbours 6 O at 2.35–2.50 Å
Sb ×1 at 0.0915 0.2387 0.1023; neighbours 4 O at 2.02–2.31 Å
Sb ×1 at 0.4790 0.6730 0.9387; neighbours 3 O at 1.97–2.05 Å
Sb ×1 at 0.7945 0.2432 0.4056; neighbours 3 O at 1.95–2.04 Å
Sb ×1 at 0.9552 0.7684 0.5920; neighbours 3 O at 1.92–2.13 Å
O ×1 at 0.0164 0.4912 0.3178; neighbours 1 Sb at 1.95 Å, 2 Ca at 2.35–2.46 Å
O ×1 at 0.3100 0.6530 0.7007; neighbours 1 Sb at 1.93 Å, 2 Ca at 2.35–3.12 Å
O ×1 at 0.2322 0.3885 0.9306; neighbours 2 Sb at 1.97–2.17 Å, 1 Ca at 2.28 Å
O ×1 at 0.6341 0.5170 0.0942; neighbours 2 Sb at 2.02–2.05 Å, 1 Ca at 2.38 Å
O ×1 at 0.8211 0.0449 0.2577; neighbours 2 Sb at 1.99–2.31 Å, 2 Ca at 2.38–2.50 Å
O ×1 at 0.7755 0.0928 0.6735; neighbours 1 Sb at 1.92 Å, 2 Ca at 2.17–2.25 Å
O ×1 at 0.0367 0.9265 0.0097; neighbours 2 Sb at 2.00–2.05 Å
O ×1 at 0.2086 0.9680 0.4584; neighbours 2 Sb at 2.04–2.13 Å, 1 Ca at 2.39 Å
Volume 112.7 Å³ per formula unit, formation energy -1.899 eV/atom

---

### MnCoPdSn
Space group F-43m (No. 216), 16 atoms in the conventional cell
Cell: a = 6.208 Å
Mn ×4 at 0.7500 0.7500 0.7500; neighbours 4 Co at 2.69 Å, 4 Pd at 2.69 Å, 6 Sn at 3.10 Å
Co ×4 at 0.0000 0.0000 0.5000; neighbours 4 Sn at 2.69 Å, 4 Mn at 2.69 Å, 6 Pd at 3.10 Å
Sn ×4 at 0.7500 0.2500 0.7500; neighbours 4 Co at 2.69 Å, 4 Pd at 2.69 Å, 6 Mn at 3.10 Å
Pd ×4 at 0.0000 0.0000 0.0000; neighbours 4 Mn at 2.69 Å, 4 Sn at 2.69 Å, 6 Co at 3.10 Å
Volume 59.8 Å³ per formula unit, formation energy -0.340 eV/atom
Same arrangement of atoms: MnFeCoAl, YPdAuIn, CrFeCoSi, TiFeCoSb

---

### ThZn2
Space group P6/mmm (No. 191), 3 atoms in the conventional cell
Cell: a = 4.518 Å, c = 3.635 Å
Th ×1 at 0.0000 0.0000 0.0000; neighbours 12 Zn at 3.18 Å, 8 Th at 3.63–4.52 Å
Zn ×2 at 0.6667 0.3333 0.5000; neighbours 3 Zn at 2.61 Å, 6 Th at 3.18 Å
Volume 64.2 Å³ per formula unit, formation energy -0.312 eV/atom
Same arrangement of atoms: YbGa2

---

### CaMg
Space group Amm2 (No. 38), 12 atoms in the conventional cell
Cell: a = 5.608 Å, b = 10.414 Å, c = 6.526 Å
Ca ×4 at 0.5000 0.1797 0.1333; neighbours 6 Mg at 3.35–3.56 Å, 5 Ca at 3.58–3.74 Å
Ca ×2 at 0.0000 0.5000 0.8763; neighbours 8 Mg at 3.42–3.86 Å, 4 Ca at 3.73 Å
Mg ×2 at 0.5000 0.5000 0.1776; neighbours 6 Ca at 3.35–3.51 Å, 4 Mg at 3.40 Å
Mg ×4 at 0.0000 0.3451 0.3396; neighbours 3 Mg at 3.23–3.40 Å, 7 Ca at 3.41–3.86 Å
Volume 63.5 Å³ per formula unit, formation energy -0.004 eV/atom

---

### CuCrZrS4
Space group P-1 (No. 2), 28 atoms in the conventional cell
Cell: a = 6.903 Å, b = 7.035 Å, c = 10.850 Å, α = 89.53 °, β = 86.95 °, γ = 74.84 °
Zr ×2 at 0.8401 0.6786 0.3720; neighbours 6 S at 2.42–2.69 Å
Zr ×2 at 0.7228 0.9469 0.0673; neighbours 8 S at 2.53–2.84 Å
Cr ×2 at 0.7138 0.4395 0.7500; neighbours 6 S at 2.36–2.54 Å
Cr ×2 at 0.7470 0.9395 0.7451; neighbours 6 S at 2.34–2.43 Å
Cu ×2 at 0.7033 0.1818 0.4381; neighbours 3 S at 2.21–2.26 Å
Cu ×2 at 0.7963 0.4126 0.1868; neighbours 3 S at 2.20–2.25 Å
S ×2 at 0.9725 0.6366 0.1479; neighbours 1 Cu at 2.25 Å, 1 Cr at 2.42 Å, 2 Zr at 2.54–2.58 Å
S ×2 at 0.9820 0.1247 0.1204; neighbours 1 Cu at 2.20 Å, 1 Cr at 2.38 Å, 2 Zr at 2.53–2.75 Å
S ×2 at 0.8564 0.6498 0.6123; neighbours 2 Cr at 2.43 Å, 2 Zr at 2.62–2.69 Å
S ×2 at 0.8565 0.1673 0.6128; neighbours 1 Cu at 2.21 Å, 2 Cr at 2.38–2.40 Å, 1 Zr at 2.61 Å
S ×2 at 0.5955 0.9802 0.3208; neighbours 1 Cu at 2.21 Å, 2 Zr at 2.42–2.84 Å, 1 Cr at 2.43 Å
S ×2 at 0.5881 0.4832 0.3539; neighbours 2 Cu at 2.23–2.26 Å, 1 Cr at 2.36 Å, 1 Zr at 2.50 Å
S ×2 at 0.6053 0.2003 0.8821; neighbours 2 Cr at 2.34–2.44 Å, 2 Zr at 2.69–2.76 Å
S ×2 at 0.6113 0.7460 0.8862; neighbours 2 Cr at 2.36–2.54 Å, 2 Zr at 2.69–2.74 Å
Volume 127.0 Å³ per formula unit, formation energy -1.069 eV/atom

---

### Zn3Al24O40
Space group Cm (No. 8), 134 atoms in the conventional cell
Cell: a = 9.704 Å, b = 5.658 Å, c = 22.976 Å, β = 97.98 °
Al ×2 at 0.0001 0.5000 0.0002; neighbours 6 O at 1.84–1.93 Å
Al ×4 at 0.9507 0.7519 0.1015; neighbours 6 O at 1.86–1.98 Å
Al ×2 at 0.4685 0.5000 0.4280; neighbours 4 O at 1.76–1.82 Å
Al ×2 at 0.2023 0.5000 0.1015; neighbours 6 O at 1.86–1.96 Å
Al ×4 at 0.8574 0.2521 0.2997; neighbours 6 O at 1.76–1.96 Å
Al ×2 at 0.7238 0.5000 0.1691; neighbours 4 O at 1.75–1.92 Å
Al ×2 at 0.8118 0.5000 0.4049; neighbours 6 O at 1.81–2.01 Å
Al ×2 at 0.5987 0.5000 0.2964; neighbours 6 O at 1.77–2.01 Å
Al ×4 at 0.2425 0.2607 0.4980; neighbours 6 O at 1.85–1.96 Å
Al ×4 at 0.1500 0.2475 0.7046; neighbours 6 O at 1.84–1.97 Å
Al ×2 at 0.1955 0.5000 0.6015; neighbours 6 O at 1.83–2.00 Å
Al ×2 at 0.1312 0.5000 0.3743; neighbours 4 O at 1.74–1.84 Å
Al ×2 at 0.2750 0.5000 0.8276; neighbours 4 O at 1.74–1.78 Å
Al ×2 at 0.5302 0.5000 0.5767; neighbours 4 O at 1.78–1.85 Å
Al ×2 at 0.4024 0.5000 0.7047; neighbours 6 O at 1.84–1.95 Å
Al ×4 at 0.0500 0.2420 0.8943; neighbours 6 O at 1.83–2.01 Å
Al ×2 at 0.9231 0.5000 0.7708; neighbours 4 O at 1.75–1.85 Å
Al ×2 at 0.7924 0.5000 0.8941; neighbours 6 O at 1.83–2.01 Å
Al ×2 at 0.3243 0.5000 0.9723; neighbours 4 O at 1.81–1.84 Å
Zn ×2 at 0.6745 0.5000 0.0252; neighbours 4 O at 1.91–1.96 Å
Zn ×2 at 0.0652 0.5000 0.2230; neighbours 4 O at 1.85–2.00 Å
Zn ×2 at 0.8738 0.5000 0.6325; neighbours 4 O at 1.90–2.03 Å
O ×4 at 0.0911 0.2805 0.0509; neighbours 3 Al at 1.84–1.93 Å, 1 Zn at 1.91 Å
O ×2 at 0.0476 0.5000 0.1416; neighbours 1 Zn at 1.85 Å, 3 Al at 1.87 Å
O ×2 at 0.8700 0.5000 0.0513; neighbours 3 Al at 1.84–1.93 Å, 1 Zn at 1.91 Å
O ×4 at 0.0002 0.7644 0.2606; neighbours 2 Al at 1.76–1.77 Å, 1 Zn at 1.88 Å
O ×2 at 0.5463 0.5000 0.1415; neighbours 3 Al at 1.75–1.86 Å
O ×2 at 0.3513 0.5000 0.0518; neighbours 4 Al at 1.81–1.98 Å
O ×2 at 0.4502 0.5000 0.3492; neighbours 4 Al at 1.80–2.01 Å
O ×4 at 0.7986 0.7535 0.1423; neighbours 3 Al at 1.76–1.86 Å
O ×2 at 0.2644 0.5000 0.2591; neighbours 2 Al at 1.87 Å, 1 Zn at 2.00 Å
O ×4 at 0.8826 0.2524 0.4494; neighbours 3 Al at 1.76–1.88 Å
O ×2 at 0.9424 0.5000 0.3512; neighbours 4 Al at 1.84–1.94 Å
O ×2 at 0.8302 0.5000 0.5432; neighbours 2 Al at 1.93 Å, 1 Zn at 2.03 Å
O ×4 at 0.2099 0.7689 0.3479; neighbours 4 Al at 1.84–2.01 Å
O ×2 at 0.7557 0.5000 0.2537; neighbours 4 Al at 1.92–1.94 Å
O ×2 at 0.6557 0.5000 0.4503; neighbours 4 Al at 1.82–1.96 Å
O ×4 at 0.7907 0.7848 0.6550; neighbours 3 Al at 1.88–1.91 Å, 1 Zn at 1.91 Å
O ×2 at 0.3419 0.5000 0.5482; neighbours 4 Al at 1.85–2.00 Å
O ×2 at 0.2480 0.5000 0.7494; neighbours 4 Al at 1.78–1.93 Å
O ×2 at 0.1575 0.5000 0.4510; neighbours 3 Al at 1.74–1.85 Å
O ×4 at 0.1195 0.2483 0.5530; neighbours 3 Al at 1.78–1.89 Å
O ×2 at 0.0699 0.5000 0.6543; neighbours 3 Al at 1.83–1.93 Å, 1 Zn at 1.90 Å
O ×4 at 0.2019 0.7495 0.8554; neighbours 3 Al at 1.74–1.83 Å
O ×2 at 0.7460 0.5000 0.7433; neighbours 3 Al at 1.75–1.84 Å
O ×2 at 0.5505 0.5000 0.6555; neighbours 4 Al at 1.79–1.97 Å
O ×4 at 0.9976 0.7518 0.7438; neighbours 3 Al at 1.75–1.84 Å
O ×2 at 0.6457 0.5000 0.9389; neighbours 3 Al at 1.87 Å, 1 Zn at 1.96 Å
O ×2 at 0.4508 0.5000 0.8556; neighbours 3 Al at 1.74–1.83 Å
O ×2 at 0.1370 0.5000 0.9474; neighbours 4 Al at 1.83–2.01 Å
O ×2 at 0.9505 0.5000 0.8523; neighbours 4 Al at 1.85–1.93 Å
O ×4 at 0.9051 0.2687 0.9476; neighbours 4 Al at 1.84–2.01 Å
Volume 624.7 Å³ per formula unit, formation energy -3.218 eV/atom

---

### LaRhZn
Space group Pnma (No. 62), 24 atoms in the conventional cell
Cell: a = 7.358 Å, b = 4.054 Å, c = 16.463 Å
La ×4 at 0.8308 0.2500 0.4404; neighbours 6 Rh at 2.96–4.21 Å, 6 Zn at 3.12–3.46 Å, 6 La at 3.76–4.05 Å
La ×4 at 0.5459 0.7500 0.7163; neighbours 6 Rh at 2.86–4.23 Å, 6 Zn at 3.26–3.33 Å, 6 La at 3.79–4.05 Å
Zn ×4 at 0.6278 0.7500 0.1496; neighbours 4 Rh at 2.63–2.86 Å, 7 La at 3.26–3.46 Å
Zn ×4 at 0.4982 0.7500 0.4403; neighbours 4 Rh at 2.68–2.77 Å, 2 Zn at 2.82 Å, 5 La at 3.12–3.30 Å
Rh ×4 at 0.7510 0.2500 0.8148; neighbours 3 Zn at 2.77–2.86 Å, 6 La at 2.96–3.01 Å
Rh ×4 at 0.2406 0.7500 0.9340; neighbours 5 Zn at 2.63–2.73 Å, 6 La at 2.86–4.23 Å
Volume 61.4 Å³ per formula unit, formation energy -0.625 eV/atom